## Na3ZnSnP3O12 polymorphs (computed, ±13 kJ/mol)

1) Cc, 241.9 Å³ per formula unit, energy above the lowest 1.3 kJ/mol; a = 15.266 Å, b = 8.805 Å, c = 21.592 Å, β = 90.4 °
   Na: 6 to 8 O at 2.24–3.02 Å
   Zn: 6 O at 1.94–2.29 Å
   Sn: 6 O at 1.98–2.08 Å
   P: 4 O at 1.49–1.58 Å
   O: 1 P at 1.49–1.58 Å, 0 to 1 Zn at 1.94–2.29 Å, 1 to 3 Na at 2.24–3.02 Å, 0 to 1 Sn at 1.98–2.08 Å

2) Cc, 242.7 Å³ per formula unit, energy above the lowest 0.0 kJ/mol; a = 15.275 Å, b = 8.815 Å, c = 8.792 Å, β = 124.9 °
   Na: 6 to 9 O at 2.28–3.03 Å
   Zn: 6 O at 1.96–2.20 Å
   Sn: 6 O at 1.98–2.08 Å
   P: 4 O at 1.49–1.57 Å
   O: 1 P at 1.49–1.57 Å, 0 to 1 Zn at 1.96–2.20 Å, 1 to 3 Na at 2.28–3.03 Å, 0 to 1 Sn at 1.98–2.08 Å

## Isostructural ZnSnZ2, Z = P, As and Sb, P-4m2 (No. 115) (±5 kJ/mol per atom)

compound,a (Å),c (Å),volume per formula unit (Å³),Z–Zn distance (Å),energy of formation (kJ/mol)
ZnSnP2,3.989,5.627,89.5,2.38,-100
ZnSnAs2,4.137,5.805,99.3,2.45,-98
ZnSnSb2,4.439,6.214,122.4,2.62,-38

## Relaxed crystal structures (±0.05 eV/atom)

SrZnSnP2O8
Space group P-1 (No. 2), 26 atoms in the conventional cell
Cell: a = 5.328 Å, b = 8.244 Å, c = 9.427 Å, α = 109.99 °, β = 106.25 °, γ = 93.35 °
Sr ×2; neighbours 8 O at 2.48–2.93 Å
Zn ×2; neighbours 4 O at 1.92–2.00 Å
Sn ×2; neighbours 4 O at 2.08–2.34 Å
P ×2; neighbours 4 O at 1.51–1.55 Å
P ×2; neighbours 4 O at 1.51–1.58 Å
O ×2; neighbours 1 P at 1.51 Å, 2 Sr at 2.53–2.67 Å
O ×2; neighbours 1 P at 1.54 Å, 1 Zn at 1.94 Å, 1 Sr at 2.93 Å
O ×2; neighbours 1 P at 1.55 Å, 1 Sn at 2.08 Å, 1 Sr at 2.72 Å
O ×2; neighbours 1 P at 1.53 Å, 1 Zn at 1.92 Å, 1 Sr at 2.64 Å
O ×2; neighbours 1 P at 1.58 Å, 1 Zn at 2.00 Å, 1 Sn at 2.18 Å
O ×2; neighbours 1 P at 1.51 Å, 2 Sr at 2.50–2.73 Å
O ×2; neighbours 1 P at 1.55 Å, 1 Zn at 1.99 Å, 1 Sn at 2.34 Å
O ×2; neighbours 1 P at 1.54 Å, 1 Sn at 2.28 Å, 1 Sr at 2.48 Å
Volume 184.1 Å³ per formula unit, formation energy -2.540 eV/atom

Li2VBO4
Space group P2_1/c (No. 14), 32 atoms in the conventional cell
Cell: a = 5.592 Å, b = 5.484 Å, c = 9.639 Å, β = 95.71 °
Li ×4; neighbours 4 O at 1.92–2.05 Å
Li ×4; neighbours 4 O at 1.87–2.05 Å
V ×4; neighbours 6 O at 1.86–2.32 Å
B ×4; neighbours 3 O at 1.37–1.39 Å
O ×4; neighbours 1 B at 1.37 Å, 3 Li at 1.94–2.05 Å, 1 V at 2.20 Å
O ×4; neighbours 1 B at 1.39 Å, 1 Li at 1.92 Å, 2 V at 2.08–2.32 Å
O ×4; neighbours 1 B at 1.39 Å, 2 Li at 1.87–2.05 Å, 1 V at 2.01 Å
O ×4; neighbours 2 V at 1.86–1.89 Å, 2 Li at 1.87–1.92 Å
Volume 73.5 Å³ per formula unit, formation energy -2.519 eV/atom

Pr3TlC
Space group I4mm (No. 107), 10 atoms in the conventional cell
Cell: a = 4.911 Å, c = 10.970 Å
Pr ×2; neighbours 1 C at 2.22 Å, 4 Tl at 3.47 Å, 12 Pr at 3.67–4.91 Å
Pr ×4; neighbours 2 C at 2.51 Å, 12 Pr at 3.47–4.91 Å, 4 Tl at 3.61–3.76 Å
Tl ×2; neighbours 12 Pr at 3.47–3.76 Å
C ×2; neighbours 5 Pr at 2.22–2.51 Å
Volume 132.3 Å³ per formula unit, formation energy -0.236 eV/atom

NaMgN
Space group P-6m2 (No. 187), 3 atoms in the conventional cell
Cell: a = 4.351 Å, c = 3.840 Å
Na ×1; neighbours 3 N at 2.51 Å
Mg ×1; neighbours 2 N at 1.92 Å
N ×1; neighbours 2 Mg at 1.92 Å, 3 Na at 2.51 Å
Volume 62.9 Å³ per formula unit, formation energy 0.078 eV/atom

## Relaxed crystal structure (±1.2 kcal/mol per atom)

Sr2ZnSn
Space group Fm-3m (No. 225), 16 atoms in the conventional cell
Cell: a = 7.916 Å
Sr ×8 at 0.7500 0.2500 0.2500
Zn ×4 at 0.5000 0.5000 0.5000
Sn ×4 at 0.0000 0.5000 0.5000
Volume 124.0 Å³ per formula unit, formation energy -48 kcal/mol
Same arrangement of atoms: LiGd2Ga, Er2AgTl, Pm2PtAu, Pm2AgZn

## Ca2ZnSn polymorphs (±0.6 kcal/mol)

a) Fm-3m, 105.9 Å³ per formula unit, energy above the lowest 0.0 kcal/mol; a = 7.509 Å
   Ca (0.750, 0.250, 0.750): 4 Sn at 3.25 Å, 4 Zn at 3.25 Å, 6 Ca at 3.75 Å
   Zn (0.000, 0.000, 0.500): 8 Ca at 3.25 Å
   Sn (0.000, 0.500, 0.500): 8 Ca at 3.25 Å

b) Fm-3m, 106.1 Å³ per formula unit, energy above the lowest 0.0 kcal/mol; a = 7.514 Å
   Ca (0.750, 0.250, 0.250): 4 Sn at 3.25 Å, 4 Zn at 3.25 Å, 6 Ca at 3.76 Å
   Zn (0.000, 0.500, 0.500): 8 Ca at 3.25 Å
   Sn (0.000, 0.500, 0.000): 8 Ca at 3.25 Å

## ZnSn2O4 polymorphs (±5 kJ/mol)

a) Cm, 110.7 Å³ per formula unit, relative energy 80.8 kJ/mol
   Zn: 3 to 6 O at 1.90–2.30 Å
   Sn: 3 to 6 O at 2.01–2.87 Å
   O: 0 to 2 Zn at 1.90–2.30 Å, 2 to 3 Sn at 2.01–2.87 Å

b) Cm, 103.9 Å³ per formula unit, relative energy 7.8 kJ/mol
   Zn: 3 to 6 O at 1.89–2.30 Å
   Sn: 3 to 6 O at 2.00–2.88 Å
   O: 0 to 2 Zn at 1.89–2.30 Å, 2 to 4 Sn at 2.00–2.88 Å

c) Pnma, 90.2 Å³ per formula unit, relative energy 84.0 kJ/mol
   Zn: 2 O at 1.93–1.98 Å
   Sn: 5 to 6 O at 2.02–2.43 Å
   O: 2 to 3 Sn at 2.02–2.43 Å, 0 to 1 Zn at 1.93–1.98 Å

d) Cmc2_1, 118.7 Å³ per formula unit, relative energy 50.7 kJ/mol
   Zn: 3 O at 1.88–1.90 Å
   Sn: 3 to 6 O at 1.98–2.14 Å
   O: 1 to 3 Sn at 1.98–2.14 Å, 0 to 2 Zn at 1.88–1.90 Å

e) P1, 113.1 Å³ per formula unit, relative energy 108.0 kJ/mol
   Zn: 2 to 4 O at 1.96–2.19 Å
   Sn: 2 to 6 O at 2.03–2.28 Å
   O: 2 to 3 Sn at 2.03–2.28 Å, 0 to 1 Zn at 1.96–2.19 Å

f) P2/c, 118.9 Å³ per formula unit, relative energy 65.5 kJ/mol
   Zn: 4 O at 1.89–2.20 Å
   Sn: 3 to 6 O at 2.04–2.16 Å
   O: 0 to 2 Zn at 1.89–2.20 Å, 2 to 3 Sn at 2.04–2.16 Å

g) Cm, 113.0 Å³ per formula unit, relative energy 0.0 kJ/mol
   Zn: 3 to 6 O at 1.97–2.29 Å
   Sn: 3 to 6 O at 2.02–2.20 Å
   O: 2 to 3 Sn at 2.02–2.20 Å, 0 to 2 Zn at 1.97–2.29 Å

h) C2, 95.9 Å³ per formula unit, relative energy 164.3 kJ/mol
   Zn: 4 O at 1.98–2.19 Å
   Sn: 6 O at 2.01–2.72 Å
   O: 1 Zn at 1.98–2.19 Å, 3 Sn at 2.01–2.72 Å

## ZnSnSi2O6 polymorphs (±1.5 kcal/mol)

a) Pbca, 116.7 Å³ per formula unit, relative energy 0.3 kcal/mol
   Zn: 6 O at 2.07–2.23 Å
   Si: 4 O at 1.60–1.65 Å
   Sn: 7 O at 2.21–2.93 Å
   O: 1 to 2 Si at 1.60–1.65 Å, 0 to 2 Zn at 2.07–2.23 Å, 1 to 2 Sn at 2.21–2.93 Å

b) C2/c, 130.7 Å³ per formula unit, relative energy 0.0 kcal/mol
   Zn: 4 O at 1.93–1.98 Å
   Si: 4 O at 1.60–1.64 Å
   Sn: 4 O at 2.13–2.29 Å
   O: 1 to 2 Si at 1.60–1.64 Å, 0 to 1 Zn at 1.93–1.98 Å, 0 to 1 Sn at 2.13–2.29 Å

## Na6ZnSn3Si2P4O24 polymorphs (±30 kJ/mol)

a) P1, 492.2 Å³ per formula unit, energy above the lowest 21.7 kJ/mol; a = 8.831 Å, b = 8.840 Å, c = 8.857 Å, α = 60.4 °, β = 60.3 °, γ = 60.2 °
   Na: 6 to 8 O at 2.25–3.04 Å
   Zn: 5 O at 1.99–2.17 Å
   Si: 4 O at 1.59–1.65 Å
   Sn: 6 O at 1.97–2.12 Å
   P: 4 O at 1.49–1.56 Å
   O: 0 to 1 Si at 1.59–1.65 Å, 0 to 1 Sn at 1.97–2.12 Å, 0 to 3 Na at 2.25–3.04 Å, 0 to 1 P at 1.49–1.56 Å, 0 to 1 Zn at 1.99–2.17 Å

b) P1, 492.9 Å³ per formula unit, energy above the lowest 0.0 kJ/mol; a = 8.836 Å, b = 8.845 Å, c = 21.812 Å, α = 90.0 °, β = 90.1 °, γ = 119.8 °
   Na: 6 to 8 O at 2.25–3.05 Å
   Zn: 5 O at 1.93–2.25 Å
   Si: 4 O at 1.57–1.66 Å
   Sn: 6 O at 1.95–2.16 Å
   P: 4 O at 1.49–1.58 Å
   O: 0 to 1 P at 1.49–1.58 Å, 0 to 1 Zn at 1.93–2.25 Å, 0 to 3 Na at 2.25–3.05 Å, 0 to 1 Sn at 1.95–2.16 Å, 0 to 1 Si at 1.57–1.66 Å

## Relaxed crystal structures (±5 kJ/mol per atom)

### ZnSnSi2O6
Space group Pbca (No. 61), 80 atoms in the conventional cell
Cell: a = 5.344 Å, b = 19.349 Å, c = 9.030 Å
Zn ×8 at 0.1265 0.1258 0.6469; neighbours 6 O at 2.07–2.23 Å
Si ×8 at 0.0031 0.7362 0.1589; neighbours 4 O at 1.61–1.64 Å
Si ×8 at 0.2042 0.0145 0.3406; neighbours 4 O at 1.60–1.65 Å
Sn ×8 at 0.8750 0.6222 0.4647; neighbours 7 O at 2.21–2.93 Å
O ×8 at 0.4721 0.1965 0.0033; neighbours 1 Si at 1.61 Å, 1 Zn at 2.09 Å, 1 Sn at 2.36 Å
O ×8 at 0.7478 0.4475 0.5038; neighbours 1 Si at 1.60 Å, 1 Zn at 2.07 Å, 1 Sn at 2.44 Å
O ×8 at 0.2102 0.5704 0.8403; neighbours 1 Si at 1.64 Å, 2 Zn at 2.10–2.23 Å, 1 Sn at 2.21 Å
O ×8 at 0.4374 0.4622 0.7321; neighbours 2 Si at 1.63 Å, 2 Sn at 2.84–2.93 Å
O ×8 at 0.4744 0.3209 0.1570; neighbours 1 Si at 1.64 Å, 2 Zn at 2.13–2.20 Å, 1 Sn at 2.21 Å
O ×8 at 0.7599 0.2130 0.2363; neighbours 2 Si at 1.63 Å, 1 Sn at 2.80 Å
Volume 116.7 Å³ per formula unit, formation energy -2406 kJ/mol

---

### Hf2N2O
Space group P1 (No. 1), 40 atoms in the conventional cell
Cell: a = 8.692 Å, b = 8.693 Å, c = 8.698 Å, α = 109.40 °, β = 109.52 °, γ = 109.44 °
Hf ×1 at 0.2154 0.9655 0.2501; neighbours 4 N at 2.10–2.23 Å, 2 O at 2.12–2.22 Å
Hf ×1 at 0.9960 0.5074 0.0059; neighbours 4 N at 2.11–2.16 Å, 2 O at 2.21–2.23 Å
Hf ×1 at 0.7585 0.7892 0.0350; neighbours 4 N at 2.08–2.20 Å, 2 O at 2.18–2.27 Å
Hf ×1 at 0.2501 0.7147 0.4660; neighbours 2 O at 2.11–2.21 Å, 4 N at 2.13–2.25 Å
Hf ×1 at 0.5317 0.7547 0.2949; neighbours 3 N at 2.06–2.13 Å, 3 O at 2.18–2.25 Å
Hf ×1 at 0.0309 0.7496 0.7787; neighbours 4 N at 2.09–2.15 Å, 2 O at 2.26 Å
Hf ×1 at 0.9964 0.0087 0.5052; neighbours 4 N at 2.09–2.17 Å, 2 O at 2.24 Å
Hf ×1 at 0.5055 0.0056 0.9947; neighbours 4 N at 2.10–2.18 Å, 2 O at 2.22–2.26 Å
Hf ×1 at 0.5134 0.5032 0.5101; neighbours 4 N at 2.09–2.17 Å, 2 O at 2.23–2.25 Å
Hf ×1 at 0.7196 0.4564 0.2491; neighbours 4 N at 2.08–2.15 Å, 2 O at 2.19–2.30 Å
Hf ×1 at 0.2911 0.5379 0.7506; neighbours 3 N at 2.12–2.19 Å, 3 O at 2.13–2.15 Å
Hf ×1 at 0.4709 0.2566 0.7168; neighbours 5 N at 2.12–2.28 Å, 1 O at 2.22 Å
Hf ×1 at 0.9557 0.2405 0.2128; neighbours 4 N at 2.09–2.26 Å, 2 O at 2.18–2.20 Å
Hf ×1 at 0.7433 0.2805 0.5336; neighbours 5 N at 2.12–2.23 Å, 1 O at 2.22 Å
Hf ×1 at 0.2483 0.2138 0.9546; neighbours 3 N at 2.10–2.15 Å, 3 O at 2.13–2.20 Å
Hf ×1 at 0.7798 0.0308 0.7451; neighbours 5 N at 2.12–2.22 Å, 1 O at 2.32 Å
N ×1 at 0.2742 0.7409 0.2250; neighbours 4 Hf at 2.06–2.25 Å
N ×1 at 0.2605 0.7701 0.7276; neighbours 4 Hf at 2.13–2.19 Å
N ×1 at 0.0145 0.0468 0.2783; neighbours 4 Hf at 2.11–2.20 Å
N ×1 at 0.5314 0.7681 0.5439; neighbours 4 Hf at 2.12–2.17 Å
N ×1 at 0.4630 0.2260 0.4515; neighbours 4 Hf at 2.10–2.21 Å
N ×1 at 0.9671 0.5127 0.2399; neighbours 4 Hf at 2.08–2.26 Å
N ×1 at 0.7285 0.9883 0.9552; neighbours 4 Hf at 2.12–2.15 Å
N ×1 at 0.2214 0.2736 0.7357; neighbours 4 Hf at 2.10–2.28 Å
N ×1 at 0.9938 0.9594 0.7328; neighbours 4 Hf at 2.09–2.17 Å
N ×1 at 0.7734 0.5448 0.5329; neighbours 4 Hf at 2.09–2.23 Å
N ×1 at 0.7370 0.2222 0.2707; neighbours 4 Hf at 2.09–2.15 Å
N ×1 at 0.5431 0.5357 0.7720; neighbours 4 Hf at 2.11–2.15 Å
N ×1 at 0.7583 0.0292 0.4824; neighbours 4 Hf at 2.09–2.22 Å
N ×1 at 0.9542 0.7269 0.9846; neighbours 4 Hf at 2.08–2.23 Å
N ×1 at 0.7312 0.2629 0.7762; neighbours 4 Hf at 2.12–2.20 Å
N ×1 at 0.5064 0.2361 0.9658; neighbours 4 Hf at 2.10–2.16 Å
O ×1 at 0.4877 0.7574 0.0335; neighbours 4 Hf at 2.13–2.27 Å
O ×1 at 0.0542 0.2789 0.0184; neighbours 4 Hf at 2.13–2.32 Å
O ×1 at 0.2375 0.9634 0.5109; neighbours 4 Hf at 2.11–2.24 Å
O ×1 at 0.4511 0.4649 0.2255; neighbours 4 Hf at 2.16–2.30 Å
O ×1 at 0.2271 0.4535 0.4651; neighbours 4 Hf at 2.15–2.25 Å
O ×1 at 0.2755 0.0130 0.0483; neighbours 4 Hf at 2.12–2.26 Å
O ×1 at 0.7652 0.7223 0.2565; neighbours 4 Hf at 2.18–2.26 Å
O ×1 at 0.0373 0.4876 0.7641; neighbours 4 Hf at 2.15–2.26 Å
Volume 63.3 Å³ per formula unit, formation energy -1156 kJ/mol

---

### KSnAs
Space group P6_3mc (No. 186), 6 atoms in the conventional cell
Cell: a = 4.088 Å, c = 12.677 Å
K ×2 at 0.3333 0.6667 0.9943; neighbours 3 As at 3.28 Å, 3 Sn at 3.62 Å, 6 K at 4.09 Å
Sn ×2 at 0.0000 0.0000 0.2774; neighbours 3 As at 2.70 Å, 3 K at 3.62 Å
As ×2 at 0.3333 0.6667 0.6734; neighbours 3 Sn at 2.70 Å, 3 K at 3.28 Å
Volume 91.8 Å³ per formula unit, formation energy -134 kJ/mol
Same arrangement of atoms: NaSnP

---

### Ba2Sr2Cu6Y2O13
Space group Fmm2 (No. 42), 100 atoms in the conventional cell
Cell: a = 7.563 Å, b = 7.736 Å, c = 23.098 Å
Ba ×8 at 0.2579 0.0000 0.6543; neighbours 9 O at 2.69–3.07 Å
Sr ×8 at 0.7444 0.0000 0.8488; neighbours 9 O at 2.59–2.92 Å
Y ×8 at 0.2498 0.0000 0.9981; neighbours 8 O at 2.33–2.42 Å
Cu ×8 at 0.0000 0.7513 0.5687; neighbours 5 O at 1.90–2.45 Å
Cu ×8 at 0.5000 0.7482 0.9263; neighbours 5 O at 1.90–2.25 Å
Cu ×8 at 0.5000 0.7587 0.7529; neighbours 3 O at 1.80–1.88 Å
O ×8 at 0.0000 0.7684 0.6747; neighbours 2 Cu at 1.82–2.45 Å, 4 Ba at 2.69–2.81 Å
O ×8 at 0.5000 0.7143 0.8294; neighbours 2 Cu at 1.80–2.25 Å, 4 Sr at 2.59–2.92 Å
O ×4 at 0.5000 0.0000 0.5619; neighbours 2 Cu at 1.95 Å, 2 Y at 2.40 Å, 2 Ba at 2.81 Å
O ×4 at 0.0000 0.0000 0.5583; neighbours 2 Cu at 1.94 Å, 2 Y at 2.35 Å, 2 Ba at 2.95 Å
O ×8 at 0.7500 0.2500 0.5593; neighbours 2 Cu at 1.90 Å, 2 Y at 2.40 Å, 2 Ba at 2.93 Å
O ×4 at 0.0000 0.0000 0.9387; neighbours 2 Cu at 1.94 Å, 2 Y at 2.33 Å, 2 Sr at 2.84 Å
O ×4 at 0.5000 0.0000 0.9325; neighbours 2 Cu at 1.95 Å, 2 Y at 2.42 Å, 2 Sr at 2.68 Å
O ×8 at 0.7500 0.7500 0.9362; neighbours 2 Cu at 1.90 Å, 2 Y at 2.40 Å, 2 Sr at 2.80 Å
O ×4 at 0.5000 0.0000 0.7611; neighbours 2 Cu at 1.88 Å, 2 Sr at 2.74 Å, 2 Ba at 3.07 Å
Volume 337.8 Å³ per formula unit, formation energy -5204 kJ/mol

## Isostructural Sr5L3, L = As, Sb and Bi, P6_3/mcm (No. 193)

| compound | a (Å) | c (Å) | volume per formula unit (Å³) | L–Sr distance (Å) | energy of formation (kJ/mol) |
| --- | --- | --- | --- | --- | --- |
| Sr5As3 | 8.958 | 7.183 | 249.6 | 3.08 | -941 |
| Sr5Sb3 | 9.490 | 7.341 | 286.3 | 3.25 | -897 |
| Sr5Bi3 | 9.622 | 7.437 | 298.1 | 3.30 | -804 |